Relaxed crystal structures (computed, ±0.03 eV/atom)

MoW3Te4S4
Space group P3m1 (No. 156), 12 atoms in the conventional cell
Cell: a = 3.324 Å, c = 34.349 Å
Te ×1 at 0.3333 0.6667 0.7098; neighbours 3 W at 2.69 Å
Te ×1 at 0.6667 0.3333 0.0425; neighbours 3 W at 2.69 Å
Te ×1 at 0.6667 0.3333 0.1521; neighbours 3 W at 2.69 Å
Te ×1 at 0.3333 0.6667 0.6002; neighbours 3 W at 2.69 Å
Mo ×1 at 0.6667 0.3333 0.2879; neighbours 6 S at 2.44 Å
W ×1 at 0.3333 0.6667 0.0972; neighbours 6 Te at 2.69 Å, 6 W at 3.32 Å
W ×1 at 0.3333 0.6667 0.4627; neighbours 6 S at 2.44 Å
W ×1 at 0.6667 0.3333 0.6551; neighbours 6 Te at 2.69 Å, 6 W at 3.32 Å
S ×1 at 0.3333 0.6667 0.3318; neighbours 3 Mo at 2.44 Å
S ×1 at 0.6667 0.3333 0.4186; neighbours 3 W at 2.44 Å
S ×1 at 0.6667 0.3333 0.5068; neighbours 3 W at 2.44 Å
S ×1 at 0.3333 0.6667 0.2440; neighbours 3 Mo at 2.44 Å
Volume 328.8 Å³ per formula unit, formation energy -0.424 eV/atom

RbPbCl3
Space group Cmcm (No. 63), 20 atoms in the conventional cell
Cell: a = 4.224 Å, b = 13.677 Å, c = 10.632 Å
Rb ×4 at 0.0000 0.2513 0.7500; neighbours 8 Cl at 3.22–3.55 Å
Pb ×4 at 0.0000 0.0000 0.5000; neighbours 6 Cl at 2.83–2.90 Å
Cl ×8 at 0.0000 0.3610 0.4469; neighbours 2 Pb at 2.90 Å, 3 Rb at 3.35–3.55 Å
Cl ×4 at 0.5000 0.4293 0.7500; neighbours 2 Pb at 2.83 Å, 2 Rb at 3.22 Å
Volume 153.5 Å³ per formula unit, formation energy -1.650 eV/atom

NaNb2Se4
Space group P3m1 (No. 156), 7 atoms in the conventional cell
Cell: a = 3.493 Å, c = 14.273 Å
Na ×1 at 0.3333 0.6667 0.0001; neighbours 6 Se at 2.91 Å
Nb ×1 at 0.6667 0.3333 0.2639; neighbours 6 Se at 2.59–2.62 Å
Nb ×1 at 0.3333 0.6667 0.7357; neighbours 6 Se at 2.59–2.62 Å
Se ×1 at 0.0000 0.0000 0.1472; neighbours 3 Nb at 2.62 Å, 3 Na at 2.91 Å
Se ×1 at 0.0000 0.0000 0.8525; neighbours 3 Nb at 2.62 Å, 3 Na at 2.92 Å
Se ×1 at 0.0000 0.0000 0.6223; neighbours 3 Nb at 2.59 Å
Se ×1 at 0.0000 0.0000 0.3774; neighbours 3 Nb at 2.59 Å
Volume 150.9 Å³ per formula unit, formation energy -1.074 eV/atom

---

### Na5In2Te6
Space group Cmc2_1 (No. 36), 104 atoms in the conventional cell
Cell: a = 8.959 Å, b = 15.226 Å, c = 23.301 Å
Na ×8 at 0.2482 0.5038 0.7514; neighbours 6 Te at 3.13–3.48 Å, 2 In at 3.74–3.78 Å, 3 Na at 3.80–4.01 Å
Na ×8 at 0.7563 0.2534 0.7483; neighbours 6 Te at 3.14–3.43 Å, 2 In at 3.74–3.79 Å, 3 Na at 3.80–4.01 Å
Na ×8 at 0.2406 0.6745 0.9122; neighbours 6 Te at 3.22–3.46 Å, 1 In at 3.64 Å, 2 Na at 3.74–4.01 Å
Na ×8 at 0.7366 0.4234 0.5877; neighbours 6 Te at 3.22–3.42 Å, 1 In at 3.65 Å, 2 Na at 3.74–4.01 Å
Na ×8 at 0.8092 0.3757 0.0000; neighbours 6 Te at 3.11–3.31 Å, 3 Na at 3.42–3.74 Å, 2 In at 3.70–3.72 Å
In ×4 at 0.0000 0.9661 0.8792; neighbours 4 Te at 2.72–2.83 Å, 2 Na at 3.78 Å
In ×4 at 0.0000 0.7352 0.6220; neighbours 4 Te at 2.73–2.82 Å, 6 Na at 3.65–3.74 Å
In ×4 at 0.0000 0.2174 0.6174; neighbours 4 Te at 2.72–2.82 Å, 2 Na at 3.79 Å
In ×4 at 0.0000 0.4880 0.8799; neighbours 4 Te at 2.73–2.82 Å, 6 Na at 3.64–3.74 Å
Te ×4 at 0.0000 0.7812 0.9963; neighbours 1 In at 2.82 Å, 1 Te at 2.86 Å, 4 Na at 3.12–3.34 Å
Te ×4 at 0.0000 0.8790 0.6923; neighbours 1 In at 2.73 Å, 6 Na at 3.26–3.30 Å
Te ×4 at 0.0000 0.6310 0.8091; neighbours 1 In at 2.73 Å, 6 Na at 3.24–3.29 Å
Te ×4 at 0.0000 0.9690 0.0007; neighbours 1 In at 2.83 Å, 1 Te at 2.86 Å, 4 Na at 3.11–3.36 Å
Te ×8 at 0.2415 0.6191 0.6400; neighbours 2 In at 2.81–2.82 Å, 4 Na at 3.13–3.29 Å
Te ×8 at 0.7628 0.3700 0.8594; neighbours 2 In at 2.81 Å, 4 Na at 3.14–3.31 Å
Te ×4 at 0.0000 0.5466 0.9925; neighbours 1 In at 2.77 Å, 6 Na at 3.12–3.46 Å
Te ×4 at 0.0000 0.3721 0.6755; neighbours 1 In at 2.72 Å, 6 Na at 3.22–3.48 Å
Te ×4 at 0.0000 0.8774 0.3230; neighbours 1 In at 2.72 Å, 6 Na at 3.22–3.43 Å
Te ×4 at 0.0000 0.7948 0.5092; neighbours 1 In at 2.78 Å, 6 Na at 3.12–3.42 Å
Volume 397.3 Å³ per formula unit, formation energy -0.850 eV/atom

### MgV5Mo5O25
Space group P1 (No. 1), 36 atoms in the conventional cell
Cell: a = 5.487 Å, b = 6.200 Å, c = 14.003 Å, α = 77.35 °, β = 85.31 °, γ = 78.48 °
Mg ×1 at 0.6419 0.2141 0.5585; neighbours 6 O at 2.03–2.43 Å
V ×1 at 0.7399 0.6245 0.9780; neighbours 6 O at 1.62–2.24 Å
V ×1 at 0.3026 0.6201 0.7963; neighbours 5 O at 1.61–2.01 Å
V ×1 at 0.2496 0.9663 0.6057; neighbours 5 O at 1.62–1.99 Å
V ×1 at 0.8846 0.9981 0.3891; neighbours 5 O at 1.61–2.01 Å
V ×1 at 0.4311 0.9861 0.2017; neighbours 6 O at 1.62–2.24 Å
Mo ×1 at 0.9838 0.0192 0.0102; neighbours 6 O at 1.70–2.27 Å
Mo ×1 at 0.5564 0.0194 0.8060; neighbours 6 O at 1.72–2.37 Å
Mo ×1 at 0.0349 0.5750 0.5641; neighbours 6 O at 1.71–2.36 Å
Mo ×1 at 0.6189 0.6122 0.3719; neighbours 6 O at 1.71–2.31 Å
Mo ×1 at 0.1826 0.5877 0.1729; neighbours 6 O at 1.71–2.32 Å
O ×1 at 0.8583 0.3050 0.9981; neighbours 1 Mo at 1.74 Å, 1 V at 1.92 Å
O ×1 at 0.7472 0.9501 0.9249; neighbours 2 Mo at 1.96–2.00 Å, 1 V at 2.00 Å
O ×1 at 0.5728 0.6826 0.8567; neighbours 2 V at 1.91–1.93 Å, 1 Mo at 2.04 Å
O ×1 at 0.2316 0.0204 0.9286; neighbours 2 Mo at 1.70–2.37 Å
O ×1 at 0.4548 0.3100 0.8010; neighbours 1 Mo at 1.76 Å, 1 V at 1.93 Å
O ×1 at 0.0677 0.5993 0.8718; neighbours 2 V at 1.61–2.24 Å
O ×1 at 0.2917 0.9509 0.7445; neighbours 1 Mo at 1.91 Å, 2 V at 1.96–2.01 Å
O ×1 at 0.2091 0.6526 0.6639; neighbours 2 V at 1.92–1.99 Å, 1 Mo at 1.95 Å
O ×1 at 0.7663 0.0308 0.7076; neighbours 1 Mo at 1.72 Å, 1 Mg at 2.24 Å
O ×1 at 0.2481 0.2859 0.5750; neighbours 1 Mo at 1.92 Å, 1 V at 1.93 Å, 1 Mg at 2.12 Å
O ×1 at 0.7761 0.4652 0.6099; neighbours 1 Mo at 1.71 Å, 1 Mg at 2.13 Å
O ×1 at 0.9977 0.9318 0.5261; neighbours 2 V at 1.92–2.00 Å, 1 Mo at 2.13 Å, 1 Mg at 2.43 Å
O ×1 at 0.9092 0.6638 0.4295; neighbours 2 Mo at 1.95–1.98 Å, 1 V at 2.01 Å
O ×1 at 0.5259 0.9200 0.5543; neighbours 1 V at 1.62 Å, 1 Mg at 2.06 Å
O ×1 at 0.7127 0.2844 0.4111; neighbours 1 V at 1.91 Å, 1 Mo at 1.96 Å, 1 Mg at 2.03 Å
O ×1 at 0.3871 0.6299 0.4604; neighbours 2 Mo at 1.71–2.36 Å
O ×1 at 0.6249 0.9365 0.3154; neighbours 2 V at 1.92–1.97 Å, 1 Mo at 2.00 Å
O ×1 at 0.4192 0.6621 0.2502; neighbours 2 Mo at 1.94–2.03 Å, 1 V at 1.99 Å
O ×1 at 0.1154 0.0346 0.3119; neighbours 2 V at 1.61–2.24 Å
O ×1 at 0.3177 0.3081 0.1786; neighbours 1 Mo at 1.73 Å, 1 V at 1.93 Å
O ×1 at 0.9342 0.5675 0.2543; neighbours 2 Mo at 1.71–2.31 Å
O ×1 at 0.1485 0.9442 0.1291; neighbours 2 Mo at 1.88–2.13 Å, 1 V at 2.01 Å
O ×1 at 0.0081 0.6705 0.0540; neighbours 2 Mo at 1.91–2.09 Å, 1 V at 1.98 Å
O ×1 at 0.6482 0.9886 0.1156; neighbours 1 V at 1.62 Å, 1 Mo at 2.27 Å
O ×1 at 0.5096 0.6248 0.0579; neighbours 1 V at 1.62 Å, 1 Mo at 2.32 Å
Volume 455.2 Å³ per formula unit, formation energy -2.193 eV/atom